## Relaxed crystal structure (computed, ±1.2 kcal/mol per atom)

LaPdIn2
Space group Cmcm (No. 63), 16 atoms in the conventional cell
Cell: a = 4.585 Å, b = 10.819 Å, c = 7.390 Å
La ×4 at 0.0000 0.0736 0.2500
In ×8 at 0.5000 0.1401 0.5513
Pd ×4 at 0.0000 0.2087 0.7500
Volume 91.6 Å³ per formula unit, formation energy -74 kcal/mol

* * *

## Relaxed crystal structures (±5 kJ/mol per atom)

### Co10SnSb30
Space group C2/m (No. 12), 164 atoms in the conventional cell
Cell: a = 12.780 Å, b = 9.036 Å, c = 32.582 Å, β = 101.31 °
Co ×4 at 0.7500 0.7500 0.5000; neighbours 6 Sb at 2.53 Å
Co ×8 at 0.3509 0.7504 0.7013; neighbours 6 Sb at 2.52 Å
Co ×8 at 0.9503 0.7500 0.9005; neighbours 6 Sb at 2.52 Å
Co ×8 at 0.0503 0.2493 0.6012; neighbours 6 Sb at 2.53 Å
Co ×8 at 0.1505 0.7498 0.8010; neighbours 6 Sb at 2.51 Å
Co ×4 at 0.2500 0.2500 0.0000; neighbours 6 Sb at 2.52 Å
Sn ×4 at 0.7031 0.0000 0.4035; neighbours 9 Sb at 3.24–3.43 Å
Sb ×8 at 0.1003 0.1581 0.5340; neighbours 2 Co at 2.53 Å, 2 Sb at 2.86–3.04 Å, 1 Sn at 3.24 Å
Sb ×8 at 0.2016 0.6581 0.7348; neighbours 2 Co at 2.51 Å, 2 Sb at 2.86–2.98 Å
Sb ×8 at 0.7996 0.6581 0.9334; neighbours 2 Co at 2.52 Å, 2 Sb at 2.86–2.98 Å
Sb ×8 at 0.3987 0.6581 0.1322; neighbours 2 Co at 2.52 Å, 2 Sb at 2.86–2.98 Å
Sb ×8 at 0.4966 0.1587 0.3311; neighbours 2 Co at 2.53 Å, 2 Sb at 2.87–2.98 Å
Sb ×8 at 0.6365 0.6660 0.4311; neighbours 2 Co at 2.53 Å, 2 Sb at 2.87–3.00 Å, 1 Sn at 3.31 Å
Sb ×8 at 0.2378 0.6671 0.6327; neighbours 2 Co at 2.53 Å, 2 Sb at 2.87–3.02 Å, 1 Sn at 3.37 Å
Sb ×8 at 0.8370 0.6651 0.8325; neighbours 2 Co at 2.52 Å, 2 Sb at 2.86–2.98 Å
Sb ×8 at 0.4364 0.6650 0.0314; neighbours 2 Co at 2.52 Å, 2 Sb at 2.85–2.98 Å
Sb ×8 at 0.5358 0.1647 0.2305; neighbours 2 Co at 2.52 Å, 2 Sb at 2.86–2.98 Å
Sb ×4 at 0.0264 0.5000 0.5663; neighbours 2 Co at 2.53 Å, 2 Sb at 2.86–3.04 Å, 1 Sn at 3.27 Å
Sb ×4 at 0.1281 0.0000 0.7664; neighbours 2 Co at 2.52 Å, 2 Sb at 2.85–2.99 Å
Sb ×4 at 0.2290 0.5000 0.9649; neighbours 2 Co at 2.52 Å, 2 Sb at 2.85–2.98 Å
Sb ×4 at 0.3286 0.0000 0.1637; neighbours 2 Co at 2.52 Å, 2 Sb at 2.85–2.98 Å
Sb ×4 at 0.4309 0.5000 0.3627; neighbours 2 Co at 2.53 Å, 2 Sb at 2.87–2.98 Å, 1 Sn at 3.43 Å
Sb ×4 at 0.8396 0.5000 0.5012; neighbours 2 Co at 2.53 Å, 2 Sb at 2.86–3.04 Å, 1 Sn at 3.25 Å
Sb ×4 at 0.4380 0.5000 0.7035; neighbours 2 Co at 2.52 Å, 2 Sb at 2.85–2.98 Å
Sb ×4 at 0.0389 0.5000 0.9020; neighbours 2 Co at 2.52 Å, 2 Sb at 2.85–2.98 Å
Sb ×4 at 0.1384 0.0000 0.1008; neighbours 2 Co at 2.52 Å, 2 Sb at 2.85–2.98 Å
Sb ×4 at 0.7393 0.0000 0.2996; neighbours 2 Co at 2.53 Å, 2 Sb at 2.87–2.99 Å
Volume 922.3 Å³ per formula unit, formation energy -796 kJ/mol

---

### Rb7Fe7H4P8O36
Space group P2_1/c (No. 14), 124 atoms in the conventional cell
Cell: a = 8.186 Å, b = 22.037 Å, c = 9.927 Å, β = 109.60 °
Rb ×2 at 0.0000 0.0000 0.0000; neighbours 14 O at 2.98–3.74 Å
Rb ×4 at 0.8674 0.8555 0.2350; neighbours 10 O at 2.94–3.34 Å
Rb ×4 at 0.5671 0.7574 0.4057; neighbours 8 O at 2.74–3.65 Å
Rb ×4 at 0.3750 0.9357 0.3926; neighbours 10 O at 2.82–3.59 Å
Fe ×2 at 0.5000 0.0000 0.0000; neighbours 6 O at 1.99–2.01 Å
Fe ×4 at 0.1089 0.0785 0.3853; neighbours 5 O at 1.90–1.99 Å
Fe ×4 at 0.9855 0.1651 0.0773; neighbours 6 O at 1.93–2.18 Å
Fe ×4 at 0.7209 0.1254 0.2150; neighbours 6 O at 1.92–2.14 Å
P ×4 at 0.0041 0.2136 0.3753; neighbours 4 O at 1.52–1.55 Å
P ×4 at 0.6533 0.1346 0.9235; neighbours 4 O at 1.49–1.57 Å
P ×4 at 0.3453 0.0907 0.1900; neighbours 4 O at 1.53–1.55 Å
P ×4 at 0.8074 0.9949 0.3177; neighbours 4 O at 1.53–1.55 Å
H ×4 at 0.7598 0.1887 0.4929; neighbours 1 O at 0.98 Å
H ×4 at 0.7999 0.2182 0.6384; neighbours 1 O at 0.96 Å
O ×4 at 0.1132 0.1615 0.4654; neighbours 1 P at 1.54 Å, 1 Fe at 1.99 Å, 2 Rb at 2.95–3.07 Å
O ×4 at 0.8092 0.1982 0.3353; neighbours 1 P at 1.55 Å, 1 Fe at 1.99 Å, 1 Rb at 3.46 Å
O ×4 at 0.0502 0.2243 0.2387; neighbours 1 P at 1.54 Å, 1 Fe at 1.99 Å, 1 Rb at 2.96 Å
O ×4 at 0.9530 0.7281 0.5379; neighbours 1 P at 1.52 Å, 1 Fe at 1.97 Å, 2 Rb at 2.94–3.06 Å
O ×4 at 0.6072 0.0829 0.0135; neighbours 1 P at 1.57 Å, 2 Fe at 2.01–2.12 Å, 1 Rb at 3.74 Å
O ×4 at 0.5052 0.1516 0.7944; neighbours 1 P at 1.49 Å, 3 Rb at 2.74–3.05 Å
O ×4 at 0.7137 0.1849 0.0427; neighbours 1 P at 1.57 Å, 2 Fe at 2.14–2.18 Å, 1 Rb at 2.98 Å
O ×4 at 0.8244 0.1186 0.8986; neighbours 1 P at 1.54 Å, 1 Fe at 2.09 Å, 3 Rb at 2.99–3.27 Å
O ×4 at 0.3885 0.0296 0.1375; neighbours 1 P at 1.53 Å, 1 Fe at 1.99 Å, 2 Rb at 3.08–3.30 Å
O ×4 at 0.1857 0.1180 0.0761; neighbours 1 P at 1.53 Å, 1 Fe at 1.94 Å, 3 Rb at 2.98–3.65 Å
O ×4 at 0.3107 0.0769 0.3309; neighbours 1 P at 1.55 Å, 1 Fe at 1.90 Å, 2 Rb at 3.08–3.18 Å
O ×4 at 0.4896 0.1383 0.2214; neighbours 1 P at 1.53 Å, 1 Fe at 1.94 Å, 1 Rb at 2.88 Å
O ×4 at 0.2314 0.0514 0.5819; neighbours 1 P at 1.53 Å, 1 Fe at 1.96 Å, 3 Rb at 3.02–3.59 Å
O ×4 at 0.7538 0.0587 0.3526; neighbours 1 P at 1.55 Å, 1 Fe at 1.96 Å, 1 Rb at 3.05 Å
O ×4 at 0.0042 0.9960 0.3410; neighbours 1 P at 1.55 Å, 1 Fe at 1.99 Å, 3 Rb at 3.19–3.38 Å
O ×4 at 0.7110 0.9763 0.1631; neighbours 1 P at 1.53 Å, 1 Fe at 2.00 Å, 2 Rb at 2.94–3.33 Å
O ×4 at 0.9483 0.1068 0.2094; neighbours 3 Fe at 1.90–1.93 Å, 1 Rb at 3.26 Å
O ×4 at 0.7526 0.1814 0.5878; neighbours 2 H at 0.96 Å, 3 Rb at 2.82–3.12 Å
Volume 843.5 Å³ per formula unit, formation energy -13366 kJ/mol

---

### Ca3NbO6
Space group P2_1 (No. 4), 20 atoms in the conventional cell
Cell: a = 5.656 Å, b = 5.896 Å, c = 7.929 Å, β = 90.42 °
Ca ×2 at 0.2313 0.0523 0.0019; neighbours 8 O at 2.29–3.13 Å
Ca ×2 at 0.2737 0.9374 0.5223; neighbours 7 O at 2.33–2.64 Å
Ca ×2 at 0.2545 0.4929 0.7578; neighbours 6 O at 2.28–2.43 Å
Nb ×2 at 0.2194 0.5203 0.2612; neighbours 6 O at 1.91–2.09 Å
O ×2 at 0.3886 0.4150 0.0433; neighbours 1 Nb at 2.08 Å, 3 Ca at 2.33–2.43 Å
O ×2 at 0.1200 0.5503 0.4893; neighbours 1 Nb at 1.91 Å, 3 Ca at 2.28–2.46 Å
O ×2 at 0.0599 0.7737 0.1608; neighbours 1 Nb at 1.92 Å, 3 Ca at 2.29–2.46 Å
O ×2 at 0.4217 0.2263 0.2912; neighbours 1 Nb at 2.09 Å, 4 Ca at 2.33–2.73 Å
O ×2 at 0.9466 0.3307 0.2070; neighbours 1 Nb at 1.95 Å, 4 Ca at 2.31–2.82 Å
O ×2 at 0.5048 0.7012 0.3260; neighbours 1 Nb at 2.00 Å, 4 Ca at 2.29–3.13 Å
Volume 132.2 Å³ per formula unit, formation energy -2896 kJ/mol

---

### La2Ir3Ge3
Space group P4/mmm (No. 123), 8 atoms in the conventional cell
Cell: a = 3.158 Å, c = 14.600 Å
La ×2 at 0.5000 0.5000 0.7550; neighbours 5 Ir at 3.10–3.72 Å, 8 La at 3.16–4.47 Å, 5 Ge at 3.21–3.58 Å
Ge ×2 at 0.0000 0.0000 0.4030; neighbours 4 Ir at 2.64 Å, 1 Ge at 2.83 Å, 4 La at 3.21 Å
Ge ×1 at 0.5000 0.5000 0.0000; neighbours 8 Ir at 2.65 Å, 2 La at 3.58 Å
Ir ×2 at 0.0000 0.0000 0.0973; neighbours 4 Ge at 2.65 Å, 5 Ir at 2.84–3.16 Å, 4 La at 3.10 Å
Ir ×1 at 0.5000 0.5000 0.5000; neighbours 8 Ge at 2.64 Å, 4 Ir at 3.16 Å, 2 La at 3.72 Å
Volume 145.6 Å³ per formula unit, formation energy -228 kJ/mol